## Relaxed crystal structures (calculated, from a machine-learned potential, ±0.05 eV per atom)

Mn3O4F2
Space group P-1 (No. 2), 18 atoms in the conventional cell
Cell: a = 5.386 Å, b = 5.408 Å, c = 6.866 Å, α = 74.20 °, β = 73.72 °, γ = 75.63 °
Mn ×1 at 0.5000 0.5000 0.5000; neighbours 4 O at 1.90–1.92 Å, 2 F at 2.13 Å
Mn ×2 at 0.1898 0.1414 0.3330; neighbours 5 O at 1.87–1.92 Å, 1 F at 1.96 Å
Mn ×1 at 0.5000 0.5000 0.0000; neighbours 4 O at 1.92–1.93 Å, 2 F at 2.08 Å
Mn ×2 at 0.1937 0.1560 0.8264; neighbours 3 O at 1.87–1.90 Å, 3 F at 1.92–2.14 Å
O ×2 at 0.7130 0.7529 0.9620; neighbours 3 Mn at 1.88–1.92 Å
O ×2 at 0.4114 0.3778 0.2985; neighbours 3 Mn at 1.88–1.93 Å
O ×2 at 0.0721 0.0649 0.6253; neighbours 3 Mn at 1.89–1.92 Å
O ×2 at 0.4629 0.8508 0.3355; neighbours 3 Mn at 1.87–1.92 Å
F ×2 at 0.8978 0.4423 0.3277; neighbours 3 Mn at 1.96–2.14 Å
F ×2 at 0.1650 0.7922 0.0172; neighbours 3 Mn at 1.92–2.08 Å
Volume 90.7 Å³ per formula unit, formation energy -19.43 eV per formula unit

NiLa2WO6
Space group P-1 (No. 2), 10 atoms in the conventional cell
Cell: a = 5.474 Å, b = 5.485 Å, c = 5.556 Å, α = 62.75 °, β = 61.54 °, γ = 62.90 °
La ×2 at 0.7522 0.7491 0.7415; neighbours 12 O at 2.35–3.32 Å
Ni ×1 at 0.5000 0.5000 0.5000; neighbours 6 O at 2.03–2.08 Å
W ×1 at 0.0000 0.0000 0.0000; neighbours 6 O at 2.00–2.07 Å
O ×2 at 0.1680 0.3242 0.7282; neighbours 1 W at 2.00 Å, 1 Ni at 2.03 Å, 4 La at 2.40–3.32 Å
O ×2 at 0.3399 0.7413 0.1605; neighbours 1 W at 2.07 Å, 1 Ni at 2.08 Å, 4 La at 2.35–3.30 Å
O ×2 at 0.2206 0.8253 0.6805; neighbours 1 W at 2.00 Å, 1 Ni at 2.05 Å, 4 La at 2.44–3.32 Å
Volume 124.2 Å³ per formula unit, formation energy -27.06 eV per formula unit

Fe7P6O24
Space group P-1 (No. 2), 37 atoms in the conventional cell
Cell: a = 6.341 Å, b = 7.919 Å, c = 9.281 Å, α = 105.03 °, β = 108.48 °, γ = 101.48 °
Fe ×2 at 0.0450 0.7219 0.0281; neighbours 6 O at 1.89–2.18 Å
Fe ×2 at 0.3840 0.4527 0.6143; neighbours 6 O at 1.86–2.07 Å
Fe ×2 at 0.2814 0.8111 0.7877; neighbours 5 O at 1.97–2.12 Å
Fe ×1 at 0.0000 0.0000 0.5000; neighbours 6 O at 2.02–2.24 Å
P ×2 at 0.6013 0.7684 0.1293; neighbours 4 O at 1.51–1.55 Å
P ×2 at 0.0924 0.5936 0.3333; neighbours 4 O at 1.49–1.55 Å
P ×2 at 0.7706 0.8508 0.7309; neighbours 4 O at 1.50–1.56 Å
O ×2 at 0.3668 0.7648 0.0066; neighbours 1 P at 1.55 Å, 2 Fe at 2.08 Å
O ×2 at 0.7497 0.7208 0.0354; neighbours 1 P at 1.51 Å, 1 Fe at 1.89 Å
O ×2 at 0.5505 0.6328 0.2124; neighbours 1 P at 1.52 Å, 1 Fe at 1.86 Å
O ×2 at 0.7257 0.9614 0.2611; neighbours 1 P at 1.55 Å, 2 Fe at 1.97–2.24 Å
O ×2 at 0.0645 0.5494 0.1541; neighbours 1 P at 1.55 Å, 2 Fe at 2.01–2.18 Å
O ×2 at 0.3094 0.5389 0.4160; neighbours 1 P at 1.55 Å, 2 Fe at 2.04–2.07 Å
O ×2 at 0.1152 0.7883 0.4184; neighbours 1 P at 1.49 Å, 1 Fe at 2.02 Å
O ×2 at 0.8767 0.4654 0.3383; neighbours 1 P at 1.55 Å, 2 Fe at 2.02–2.05 Å
O ×2 at 0.5427 0.7321 0.7260; neighbours 1 P at 1.54 Å, 2 Fe at 2.06 Å
O ×2 at 0.7892 0.0502 0.7941; neighbours 1 P at 1.50 Å, 1 Fe at 1.92 Å
O ×2 at 0.7736 0.8002 0.5582; neighbours 1 P at 1.56 Å, 2 Fe at 2.02–2.21 Å
O ×2 at 0.9810 0.8110 0.8413; neighbours 1 P at 1.55 Å, 2 Fe at 1.99–2.12 Å
Volume 406.3 Å³ per formula unit, formation energy -82.14 eV per formula unit

AuTe4O4F20
Space group P-1 (No. 2), 29 atoms in the conventional cell
Cell: a = 5.279 Å, b = 8.429 Å, c = 9.955 Å, α = 108.34 °, β = 100.34 °, γ = 92.82 °
Te ×2 at 0.7020 0.3966 0.2481; neighbours 5 F at 1.82 Å, 1 O at 1.93 Å
Te ×2 at 0.7696 0.0906 0.7465; neighbours 5 F at 1.82–1.84 Å, 1 O at 1.86 Å
Au ×1 at 0.5000 0.0000 0.0000; neighbours 4 O at 1.91–1.96 Å
O ×2 at 0.7544 0.1756 0.1302; neighbours 1 Au at 1.91 Å, 1 Te at 1.93 Å
O ×2 at 0.7278 0.9572 0.8604; neighbours 1 Te at 1.86 Å, 1 Au at 1.96 Å
F ×2 at 0.5728 0.3132 0.3734; neighbours 1 Te at 1.82 Å
F ×2 at 0.8908 0.9168 0.6219; neighbours 1 Te at 1.82 Å
F ×2 at 0.8394 0.4859 0.1289; neighbours 1 Te at 1.82 Å
F ×2 at 0.6504 0.2721 0.8670; neighbours 1 Te at 1.84 Å
F ×2 at 0.3773 0.3802 0.1393; neighbours 1 Te at 1.83 Å
F ×2 at 0.1030 0.1666 0.8502; neighbours 1 Te at 1.84 Å
F ×2 at 0.0282 0.4105 0.3526; neighbours 1 Te at 1.82 Å
F ×2 at 0.4393 0.0280 0.6385; neighbours 1 Te at 1.83 Å
F ×2 at 0.6641 0.6073 0.3597; neighbours 1 Te at 1.82 Å
F ×2 at 0.8268 0.2204 0.6365; neighbours 1 Te at 1.82 Å
Volume 411.0 Å³ per formula unit, formation energy -49.89 eV per formula unit

AuTh2F11
Space group I4/mcm (No. 140), 56 atoms in the conventional cell
Cell: a = 11.263 Å, c = 6.301 Å
Th ×8 at 0.1443 0.3557 0.0000; neighbours 9 F at 2.30–2.54 Å
Au ×4 at 0.0000 0.0000 0.5000; neighbours 4 F at 1.90 Å
F ×16 at 0.8973 0.1340 0.5000; neighbours 1 Au at 1.90 Å, 1 Th at 2.54 Å
F ×4 at 0.0000 0.5000 0.0000; neighbours 2 Th at 2.30 Å
F ×8 at 0.2500 0.2500 0.7500; neighbours 2 Th at 2.31 Å
F ×16 at 0.8070 0.5000 0.7500; neighbours 2 Th at 2.33 Å
Volume 199.8 Å³ per formula unit, formation energy -48.06 eV per formula unit

K6MoN4
Space group P4_2/nmc (No. 137), 22 atoms in the conventional cell, origin choice 2
Cell: a = 8.049 Å, c = 6.618 Å
K ×4 at 0.2500 0.2500 0.4051; neighbours 4 N at 2.72–3.16 Å
K ×8 at 0.4506 0.9506 0.2500; neighbours 4 N at 2.73–2.80 Å
Mo ×2 at 0.7500 0.2500 0.2500; neighbours 4 N at 1.91 Å
N ×8 at 0.5498 0.2500 0.0963; neighbours 1 Mo at 1.91 Å, 6 K at 2.72–3.16 Å
Volume 214.4 Å³ per formula unit, formation energy -0.71 eV per formula unit

Sr4PtO6
Space group R-3c (No. 167), 66 atoms in the conventional cell
Cell: a = 9.692 Å, c = 11.855 Å
Sr ×18 at 0.3682 0.0000 0.2500; neighbours 8 O at 2.59–2.75 Å
Sr ×6 at 0.6667 0.3333 0.5833; neighbours 6 O at 2.44 Å
Pt ×6 at 0.6667 0.3333 0.3333; neighbours 6 O at 2.06 Å
O ×36 at 0.8522 0.3607 0.4336; neighbours 1 Pt at 2.06 Å, 5 Sr at 2.44–2.75 Å
Volume 160.7 Å³ per formula unit, formation energy -28.06 eV per formula unit

Er3Cu11Si4
Space group P6_3/mmc (No. 194), 36 atoms in the conventional cell
Cell: a = 8.345 Å, c = 8.520 Å
Er ×6 at 0.1985 0.3970 0.2500; neighbours 5 Si at 2.87–3.07 Å, 10 Cu at 2.92–2.98 Å, 2 Er at 3.38 Å
Cu ×12 at 0.1499 0.2997 0.5903; neighbours 3 Si at 2.56–2.65 Å, 6 Cu at 2.66–2.74 Å, 3 Er at 2.93–2.98 Å
Cu ×6 at 0.5659 0.1318 0.2500; neighbours 2 Si at 2.33 Å, 8 Cu at 2.52–2.67 Å, 2 Er at 2.92 Å
Cu ×4 at 0.3333 0.6667 0.9925; neighbours 3 Si at 2.41 Å, 6 Cu at 2.53–2.74 Å, 3 Er at 2.93 Å
Si ×6 at 0.5000 0.0000 0.0000; neighbours 8 Cu at 2.33–2.65 Å, 4 Er at 3.07 Å
Si ×2 at 0.0000 0.0000 0.2500; neighbours 6 Cu at 2.56 Å, 3 Er at 2.87 Å
Volume 256.9 Å³ per formula unit, formation energy -6.14 eV per formula unit


## Relaxed crystal structure (±0.7 kcal/mol per atom)

CaMg3C4O12
Space group P-1 (No. 2), 20 atoms in the conventional cell
Cell: a = 4.693 Å, b = 5.809 Å, c = 8.163 Å, α = 76.17 °, β = 89.95 °, γ = 66.42 °
Ca ×1 at 0.0000 0.0000 0.0000
Mg ×2 at 0.2530 0.5035 0.7437
Mg ×1 at 0.5000 0.0000 0.5000
C ×2 at 0.6370 0.7359 0.8719
C ×2 at 0.1262 0.7414 0.3824
O ×2 at 0.9879 0.7545 0.5174
O ×2 at 0.5244 0.7286 0.0154
O ×2 at 0.4707 0.7581 0.7386
O ×2 at 0.9961 0.7205 0.2530
O ×2 at 0.6029 0.2502 0.6237
O ×2 at 0.0900 0.2702 0.1392
Volume 196.9 Å³ per formula unit, formation energy -1092 kcal/mol